# TmQ, Q = Zn, Cd and Hg, space group Pm-3m (No. 221) (calculated, machine-learned potential, ±5 kJ/mol per atom)

compound  a (Å)  Q–Tm distance (Å)  formation energy from the elements (kJ/mol)
TmZn      3.494  3.03               −72
TmCd      3.655  3.17               −69
TmHg      3.618  3.13               −125


# Polymorphs of TmAgSn (±7 meV/atom)

1) P6_3mc, 67.3 Å³ per formula unit, relative energy 0 meV/atom
   Tm: 6 Ag at 3.00–3.50 Å, 6 Sn at 3.11–3.36 Å, 8 Tm at 3.63–4.63 Å
   Ag: 4 Sn at 2.76–2.96 Å, 6 Tm at 3.00–3.50 Å
   Sn: 4 Ag at 2.76–2.96 Å, 6 Tm at 3.11–3.36 Å

2) P-62m, 67.0 Å³ per formula unit, relative energy 17 meV/atom
   Tm: 5 Sn at 3.08–3.11 Å, 6 Ag at 3.23–3.48 Å, 6 Tm at 3.75–4.40 Å
   Ag: 4 Sn at 2.79–2.83 Å, 2 Ag at 3.10 Å, 6 Tm at 3.23–3.48 Å
   Sn: 3 Ag at 2.79 Å, 6 Tm at 3.08 Å
   Sn: 6 Ag at 2.83 Å, 3 Tm at 3.11 Å